Relaxed crystal structures (computed, machine-learned potential, ±0.05 eV per atom)

Li4Ni2Mn3Sn3O16
Space group Cm (No. 8), 56 atoms in the conventional cell
Cell: a = 10.287 Å, b = 5.931 Å, c = 9.536 Å, β = 90.19 °
Li ×2 at 0.8244 0.5000 0.8830
Li ×2 at 0.5220 0.5000 0.9945
Li ×2 at 0.5134 0.5000 0.5017
Li ×2 at 0.6595 0.0000 0.3927
Mn ×2 at 0.6688 0.5000 0.2178
Mn ×4 at 0.5828 0.2460 0.7152
Ni ×2 at 0.8332 0.5000 0.4934
Ni ×2 at 0.6658 0.0000 0.9874
Sn ×4 at 0.9146 0.7475 0.2137
Sn ×2 at 0.8300 0.0000 0.7137
O ×4 at 0.9275 0.7589 0.6021
O ×2 at 0.9813 0.5000 0.3414
O ×2 at 0.8214 0.5000 0.0997
O ×2 at 0.5091 0.5000 0.3188
O ×2 at 0.5084 0.5000 0.8123
O ×4 at 0.7504 0.7191 0.3359
O ×2 at 0.8451 0.0000 0.0910
O ×2 at 0.6600 0.5000 0.6135
O ×4 at 0.7313 0.2287 0.8338
O ×2 at 0.6543 0.0000 0.6063
O ×4 at 0.5876 0.2655 0.1061
O ×2 at 0.5156 0.0000 0.8269
Volume 290.9 Å³ per formula unit, formation energy -52.86 eV per formula unit

Sm2RuIr
Space group Fm-3m (No. 225), 16 atoms in the conventional cell
Cell: a = 6.867 Å
Sm ×8 at 0.7500 0.7500 0.2500
Ir ×4 at 0.0000 0.0000 0.5000
Ru ×4 at 0.5000 0.5000 0.0000
Volume 80.9 Å³ per formula unit, formation energy -1.72 eV per formula unit

BaZnTm2O5
Space group Pnma (No. 62), 36 atoms in the conventional cell
Cell: a = 12.194 Å, b = 5.651 Å, c = 6.983 Å
Ba ×4 at 0.1007 0.7500 0.5786
Tm ×4 at 0.0742 0.2500 0.9000
Tm ×4 at 0.2080 0.7500 0.1217
Zn ×4 at 0.1505 0.2500 0.3096
O ×4 at 0.6015 0.2500 0.9220
O ×8 at 0.2754 0.9999 0.3610
O ×8 at 0.0655 0.4988 0.1650
Volume 120.3 Å³ per formula unit, formation energy -29.46 eV per formula unit

CaEu3
Space group I4/mmm (No. 139), 8 atoms in the conventional cell
Cell: a = 5.721 Å, c = 11.455 Å
Ca ×2 at 0.5000 0.5000 0.5000
Eu ×4 at 0.0000 0.5000 0.2500
Eu ×2 at 0.5000 0.5000 0.0000
Volume 187.4 Å³ per formula unit, formation energy 0.04 eV per formula unit
Same arrangement of atoms: MgCd3, TmPu3, CePr3, PtHg3

CaB2H8
Space group Fddd (No. 70), 88 atoms in the conventional cell, origin choice 2
Cell: a = 7.265 Å, b = 8.731 Å, c = 12.871 Å
Ca ×8 at 0.1250 0.1250 0.6250
B ×16 at 0.1250 0.1250 0.8496
H ×32 at 0.4866 0.6287 0.7954
H ×32 at 0.3599 0.7625 0.5956
Volume 102.1 Å³ per formula unit, formation energy -4.28 eV per formula unit

V2O5
Space group Pnma (No. 62), 28 atoms in the conventional cell
Cell: a = 9.065 Å, b = 5.870 Å, c = 7.646 Å
V ×4 at 0.4199 0.7500 0.3137
V ×4 at 0.3242 0.2500 0.1485
O ×4 at 0.4415 0.2500 0.5581
O ×4 at 0.3050 0.7500 0.7866
O ×8 at 0.4272 0.9967 0.1804
O ×4 at 0.2544 0.7500 0.4339
Volume 101.7 Å³ per formula unit, formation energy -15.92 eV per formula unit